Crystal structures (calculated, ±0.05 eV/atom)

NdCdTl
Space group P6_3mc (No. 186), 6 atoms in the conventional cell
Cell: a = 4.864 Å, c = 7.556 Å
Nd ×2 at 0.0000 0.0000 0.5001
Tl ×2 at 0.3333 0.6667 0.7115
Cd ×2 at 0.3333 0.6667 0.2884
Volume 77.5 Å³ per formula unit, formation energy -0.527 eV/atom
Same arrangement of atoms: LuCuSn, TbAgPb, PrAuPb, LaCdTl

NiCd
Space group Fd-3m (No. 227), 96 atoms in the conventional cell, origin choice 2
Cell: a = 11.962 Å
Cd ×48 at 0.1250 0.3601 0.1250
Ni ×32 at 0.3015 0.3015 0.3015
Ni ×16 at 0.2500 0.7500 0.5000
Volume 35.7 Å³ per formula unit, formation energy 0.392 eV/atom

NiCd
Space group Fd-3m (No. 227), 96 atoms in the conventional cell, origin choice 2
Cell: a = 11.299 Å
Cd ×48 at 0.9268 0.1250 0.1250
Ni ×32 at 0.2045 0.2045 0.7045
Ni ×16 at 0.0000 0.0000 0.5000
Volume 30.1 Å³ per formula unit, formation energy -0.065 eV/atom

CdNiO2
Space group P4/mmm (No. 123), 4 atoms in the conventional cell
Cell: a = 3.157 Å, c = 4.463 Å
Cd ×1 at 0.5000 0.5000 0.5000
Ni ×1 at 0.0000 0.0000 0.0000
O ×1 at 0.0000 0.0000 0.5000
O ×1 at 0.5000 0.5000 0.0000
Volume 44.5 Å³ per formula unit, formation energy -1.112 eV/atom
Same arrangement of atoms: Ce2SeS, AgErSe2, NaPrS2, MgCrS2

CdNiP4O12
Space group C2/c (No. 15), 72 atoms in the conventional cell
Cell: a = 11.918 Å, b = 8.563 Å, c = 9.717 Å, β = 118.06 °
Cd ×4 at 0.5000 0.9509 0.2500
Ni ×4 at 0.2500 0.2500 0.5000
P ×8 at 0.4930 0.2764 0.0273
P ×8 at 0.3072 0.4984 0.3002
O ×8 at 0.4513 0.1352 0.0755
O ×8 at 0.2348 0.0808 0.3478
O ×8 at 0.7089 0.9105 0.3249
O ×8 at 0.5556 0.7407 0.4249
O ×8 at 0.4158 0.3768 0.3230
O ×8 at 0.3736 0.3888 0.9463
Volume 218.8 Å³ per formula unit, formation energy -2.276 eV/atom

PrNi2Cd20
Space group Fd-3m (No. 227), 184 atoms in the conventional cell, origin choice 2
Cell: a = 15.451 Å
Pr ×8 at 0.3750 0.8750 0.8750
Cd ×96 at 0.6754 0.8097 0.3097
Cd ×48 at 0.3750 0.8750 0.2385
Cd ×16 at 0.0000 0.7500 0.2500
Ni ×16 at 0.5000 0.7500 0.2500
Volume 461.1 Å³ per formula unit, formation energy -0.126 eV/atom
Same arrangement of atoms: YRu2Zn20, YNi2Cd20, ZrFe2Zn20, CeIr2Zn20

Pr4NiCd
Space group F-43m (No. 216), 96 atoms in the conventional cell
Cell: a = 13.798 Å
Pr ×16 at 0.0988 0.5988 0.5988
Pr ×24 at 0.9408 0.7500 0.7500
Pr ×24 at 0.8138 0.0000 0.5000
Cd ×16 at 0.8287 0.8287 0.3287
Ni ×16 at 0.8923 0.3923 0.3923
Volume 164.2 Å³ per formula unit, formation energy -0.261 eV/atom
Same arrangement of atoms: Tm4RhIn, La4PtCd, Nd4IrCd, Hf4RhNi

PrNi4Cd
Space group F-43m (No. 216), 24 atoms in the conventional cell
Cell: a = 7.085 Å
Pr ×4 at 0.5000 0.0000 0.0000
Cd ×4 at 0.2500 0.2500 0.7500
Ni ×16 at 0.3763 0.8763 0.6237
Volume 88.9 Å³ per formula unit, formation energy -0.325 eV/atom
Same arrangement of atoms: CePuCo4